Relaxed crystal structures (calculated, ±0.7 kcal/mol per atom)

### Mg6BiBO8
Space group Pm (No. 6), 16 atoms in the conventional cell
Cell: a = 4.037 Å, b = 7.502 Å, c = 6.477 Å, β = 93.55 °
Mg ×1 at 0.4634 0.0000 0.3951; neighbours 5 O at 2.02–2.16 Å
Mg ×1 at 0.4876 0.5000 0.6136; neighbours 5 O at 2.01–2.11 Å
Mg ×2 at 0.5307 0.7699 0.9076; neighbours 5 O at 2.01–2.17 Å
Mg ×2 at 0.9810 0.7763 0.5684; neighbours 5 O at 1.95–2.08 Å
Bi ×1 at 0.0234 0.5000 0.1759; neighbours 3 O at 2.41–2.63 Å
B ×1 at 0.1203 0.0000 0.9535; neighbours 3 O at 1.37–1.39 Å
O ×2 at 0.0076 0.8380 0.8823; neighbours 1 B at 1.37 Å, 3 Mg at 2.01–2.17 Å
O ×2 at 0.4827 0.7667 0.5911; neighbours 5 Mg at 2.01–2.16 Å
O ×1 at 0.4277 0.0000 0.0641; neighbours 1 B at 1.39 Å, 3 Mg at 2.06–2.14 Å
O ×1 at 0.5313 0.5000 0.9407; neighbours 3 Mg at 2.04–2.11 Å, 2 Bi at 2.43–2.63 Å
O ×1 at 0.9648 0.0000 0.4138; neighbours 4 Mg at 1.95–2.02 Å
O ×1 at 0.9776 0.5000 0.5447; neighbours 4 Mg at 2.05–2.08 Å, 1 Bi at 2.41 Å
Volume 195.8 Å³ per formula unit, formation energy -952 kcal/mol

### Na3BiB2O6
Space group P2_1/c (No. 14), 48 atoms in the conventional cell
Cell: a = 9.535 Å, b = 6.333 Å, c = 10.381 Å, β = 113.70 °
Na ×4 at 0.7791 0.9137 0.3399; neighbours 7 O at 2.27–3.01 Å
Na ×4 at 0.9252 0.2772 0.4867; neighbours 7 O at 2.27–2.98 Å
Na ×4 at 0.7055 0.5969 0.5195; neighbours 5 O at 2.23–2.63 Å
Bi ×4 at 0.6846 0.4232 0.1511; neighbours 6 O at 2.22–2.68 Å
B ×4 at 0.0201 0.4005 0.7704; neighbours 3 O at 1.37–1.42 Å
B ×4 at 0.4872 0.7847 0.2089; neighbours 3 O at 1.36–1.40 Å
O ×4 at 0.1356 0.8834 0.8005; neighbours 1 B at 1.37 Å, 4 Na at 2.31–2.98 Å, 1 Bi at 2.50 Å
O ×4 at 0.1102 0.4197 0.6905; neighbours 1 B at 1.42 Å, 1 Bi at 2.22 Å, 3 Na at 2.32–2.59 Å
O ×4 at 0.0952 0.4075 0.9141; neighbours 1 B at 1.37 Å, 5 Na at 2.35–3.01 Å, 1 Bi at 2.68 Å
O ×4 at 0.5703 0.7399 0.1308; neighbours 1 B at 1.37 Å, 1 Bi at 2.25 Å, 2 Na at 2.29–2.53 Å
O ×4 at 0.6711 0.3182 0.3516; neighbours 1 B at 1.40 Å, 1 Bi at 2.24 Å, 3 Na at 2.27–2.78 Å
O ×4 at 0.5557 0.8130 0.3504; neighbours 1 B at 1.36 Å, 2 Na at 2.23–2.27 Å, 1 Bi at 2.39 Å
Volume 143.5 Å³ per formula unit, formation energy -600 kcal/mol

### Na3BiBPO7
Space group P2_1/m (No. 11), 26 atoms in the conventional cell
Cell: a = 5.297 Å, b = 6.941 Å, c = 9.302 Å, β = 92.06 °
Na ×2 at 0.2294 0.2500 0.9378; neighbours 6 O at 2.51–2.75 Å
Na ×4 at 0.7499 0.0089 0.7632; neighbours 6 O at 2.28–2.63 Å
Bi ×2 at 0.2248 0.7500 0.6413; neighbours 6 O at 2.15–2.74 Å
B ×2 at 0.2550 0.7500 0.9270; neighbours 3 O at 1.33–1.42 Å
P ×2 at 0.2766 0.2500 0.6037; neighbours 4 O at 1.51–1.55 Å
O ×2 at 0.7470 0.2500 0.9303; neighbours 1 B at 1.33 Å, 4 Na at 2.28–2.75 Å
O ×2 at 0.0296 0.7500 0.8405; neighbours 1 B at 1.42 Å, 1 Bi at 2.15 Å, 3 Na at 2.42–2.52 Å
O ×2 at 0.4726 0.7500 0.8456; neighbours 1 B at 1.40 Å, 1 Bi at 2.27 Å, 3 Na at 2.46–2.51 Å
O ×4 at 0.1610 0.0747 0.6804; neighbours 1 P at 1.55 Å, 1 Bi at 2.31 Å, 2 Na at 2.38–2.70 Å
O ×2 at 0.5617 0.2500 0.6229; neighbours 1 P at 1.51 Å, 2 Na at 2.32 Å, 1 Bi at 2.74 Å
O ×2 at 0.7947 0.7500 0.5597; neighbours 1 P at 1.55 Å, 1 Bi at 2.38 Å, 2 Na at 2.63 Å
Volume 170.9 Å³ per formula unit, formation energy -676 kcal/mol

### Na2BiBSO7
Space group P2_1/m (No. 11), 24 atoms in the conventional cell
Cell: a = 5.309 Å, b = 6.941 Å, c = 9.690 Å, β = 90.39 °
Na ×4 at 0.7690 0.0097 0.8241; neighbours 5 O at 2.22–2.64 Å
Bi ×2 at 0.2938 0.7500 0.6250; neighbours 6 O at 2.10–2.79 Å
B ×2 at 0.2725 0.7500 0.8925; neighbours 3 O at 1.30–1.44 Å
S ×2 at 0.2289 0.2500 0.6163; neighbours 4 O at 1.46–1.49 Å
O ×2 at 0.7411 0.2500 0.9738; neighbours 1 B at 1.30 Å, 2 Na at 2.22 Å
O ×2 at 0.4966 0.7500 0.8116; neighbours 1 B at 1.43 Å, 1 Bi at 2.10 Å, 2 Na at 2.31 Å
O ×2 at 0.0609 0.7500 0.7989; neighbours 1 B at 1.44 Å, 1 Bi at 2.10 Å, 2 Na at 2.39 Å
O ×4 at 0.3783 0.4202 0.6611; neighbours 1 S at 1.49 Å, 1 Bi at 2.36 Å, 1 Na at 2.64 Å
O ×2 at 0.7921 0.7500 0.5361; neighbours 1 S at 1.48 Å, 2 Bi at 2.79 Å
O ×2 at 0.9797 0.2500 0.6780; neighbours 1 S at 1.46 Å, 2 Na at 2.46 Å
Volume 178.5 Å³ per formula unit, formation energy -533 kcal/mol